# Ternary oxides from Tm2O3 and oxides of the alkaline earth metals (computed, from a machine-learned potential, ±3 kcal/mol)

| element | reaction | energy per formula unit of product (kcal/mol) | change in volume (%) |
| --- | --- | --- | --- |
| Ca | CaO + Tm2O3 → CaTm2O4 | 5 | −5.5 |
| Sr | SrO + Tm2O3 → SrTm2O4 | −5 | −6.2 |
| Ba | BaO + Tm2O3 → BaTm2O4 | −8 | −7.1 |


# Ternary oxides from CdO and oxides of the alkali metals (±0.08 eV)

| element | reaction | energy per formula unit of product (eV) | change in volume (%) |
| --- | --- | --- | --- |
| Na | Na2O + CdO ⟶ Na2CdO2 | -0.07 | 12.6 |
| K | K2O + CdO ⟶ K2CdO2 | -0.45 | 5.2 |
| Rb | Rb2O + CdO ⟶ Rb2CdO2 | -0.53 | 2.8 |